Relaxed crystal structures (computed, ±5 kJ/mol per atom)

BaGa2As2
Space group P2_1/c (No. 14), 20 atoms in the conventional cell
Cell: a = 7.446 Å, b = 9.891 Å, c = 7.607 Å, β = 115.47 °
Ba ×4; neighbours 6 As at 3.25–3.37 Å, 6 Ga at 3.54–4.05 Å, 6 Ba at 4.37–5.08 Å
Ga ×4; neighbours 1 Ga at 2.50 Å, 3 As at 2.51–2.55 Å, 3 Ba at 3.56–3.94 Å
Ga ×4; neighbours 1 Ga at 2.50 Å, 3 As at 2.50–2.56 Å, 3 Ba at 3.54–4.05 Å
As ×4; neighbours 3 Ga at 2.50–2.55 Å, 3 Ba at 3.25–3.37 Å
As ×4; neighbours 3 Ga at 2.51–2.56 Å, 3 Ba at 3.25–3.33 Å
Volume 126.4 Å³ per formula unit, formation energy -384 kJ/mol

Ba2GaAsSe5
Space group Pnma (No. 62), 36 atoms in the conventional cell
Cell: a = 12.594 Å, b = 8.917 Å, c = 9.181 Å
Ba ×8; neighbours 8 Se at 3.33–3.44 Å
Ga ×4; neighbours 4 Se at 2.35–2.44 Å
As ×4; neighbours 3 Se at 2.39–2.46 Å
Se ×8; neighbours 1 Ga at 2.44 Å, 1 As at 2.46 Å, 2 Ba at 3.42–3.44 Å
Se ×4; neighbours 1 Ga at 2.35 Å, 4 Ba at 3.37–3.40 Å
Se ×4; neighbours 1 Ga at 2.37 Å, 4 Ba at 3.33–3.39 Å
Se ×4; neighbours 1 As at 2.39 Å, 4 Ba at 3.37 Å
Volume 257.7 Å³ per formula unit, formation energy -1214 kJ/mol

Ba4GeAs4
Space group P-43n (No. 218), 72 atoms in the conventional cell
Cell: a = 13.342 Å
Ba ×8; neighbours 1 Ge at 3.32 Å, 6 As at 3.37–3.41 Å, 9 Ba at 4.29–4.68 Å
Ba ×24; neighbours 1 Ge at 3.30 Å, 6 As at 3.33–3.43 Å, 10 Ba at 4.29–5.19 Å
Ge ×2; neighbours 4 As at 2.47 Å, 4 Ba at 3.32 Å
Ge ×6; neighbours 4 As at 2.48 Å, 4 Ba at 3.30 Å
As ×24; neighbours 1 Ge at 2.48 Å, 6 Ba at 3.33–3.43 Å
As ×8; neighbours 1 Ge at 2.47 Å, 6 Ba at 3.35–3.41 Å
Volume 296.9 Å³ per formula unit, formation energy -1011 kJ/mol
Same arrangement of atoms: Ba4TiP4, Ba4SiAs4

BaGe2As2
Space group P4_2mc (No. 105), 20 atoms in the conventional cell
Cell: a = 7.780 Å, c = 8.620 Å
Ba ×2; neighbours 8 As at 3.48–3.53 Å, 4 Ge at 3.80–3.95 Å, 2 Ba at 3.89 Å
Ba ×2; neighbours 8 As at 3.36–3.41 Å, 4 Ba at 3.89–4.31 Å
Ge ×4; neighbours 2 As at 2.42 Å, 2 Ge at 2.47–2.54 Å, 1 Ba at 3.80 Å
Ge ×4; neighbours 2 As at 2.42 Å, 2 Ge at 2.47–2.57 Å, 1 Ba at 3.95 Å
As ×8; neighbours 2 Ge at 2.42 Å, 4 Ba at 3.36–3.53 Å
Volume 130.4 Å³ per formula unit, formation energy -292 kJ/mol